Reaction energies between solids at 0 K (calculated)

Cs2Te + ZnI2 → 2 CsI + ZnTe   -2.51 ± 0.18 eV
ZnSe + CdTe → ZnTe + CdSe   0.19 ± 0.12 eV
Ag2O + MgTe → Ag2Te + MgO   -4.09 ± 0.15 eV

Y2O3 + 2 LuCl3 ⟶ 2 YCl3 + Lu2O3   −123 ± 20 kJ/mol
Ca3N2 + Al2O3 ⟶ 3 CaO + 2 AlN   −443 ± 30 kJ/mol
2 Rb2O + ZrI4 ⟶ 4 RbI + ZrO2   −1287 ± 18 kJ/mol
Li2S + CaTe ⟶ Li2Te + CaS   −10 ± 14 kJ/mol
3 Rb2Se + La2Te3 ⟶ 3 Rb2Te + La2Se3   −163 ± 40 kJ/mol
2 AgF + CdO ⟶ Ag2O + CdF2   −75 ± 10 kJ/mol